## Crystal structures (computed, ±0.03 eV/atom)

Mo3P4O16
Space group P2_1 (No. 4), 46 atoms in the conventional cell
Cell: a = 7.517 Å, b = 6.984 Å, c = 10.679 Å, β = 93.73 °
Mo ×2 at 0.7441 0.4929 0.6305; neighbours 6 O at 1.90–2.27 Å
Mo ×2 at 0.7445 0.5119 0.1441; neighbours 6 O at 1.92–2.16 Å, 1 Mo at 2.48 Å
Mo ×2 at 0.1847 0.3562 0.8222; neighbours 5 O at 1.86–2.04 Å, 1 Mo at 2.48 Å
P ×2 at 0.9154 0.6788 0.4042; neighbours 4 O at 1.45–1.66 Å
P ×2 at 0.0782 0.2219 0.1153; neighbours 4 O at 1.49–1.60 Å
P ×2 at 0.4123 0.7880 0.1265; neighbours 4 O at 1.50–1.59 Å
P ×2 at 0.4340 0.8054 0.6274; neighbours 4 O at 1.45–1.62 Å
O ×2 at 0.2899 0.8310 0.5117; neighbours 1 P at 1.60 Å, 1 Mo at 1.90 Å
O ×2 at 0.6991 0.3458 0.9888; neighbours 1 P at 1.50 Å, 1 Mo at 2.03 Å
O ×2 at 0.6943 0.2960 0.7590; neighbours 1 P at 1.51 Å, 1 Mo at 2.00 Å
O ×2 at 0.5673 0.9563 0.6369; neighbours 1 P at 1.45 Å
O ×2 at 0.6898 0.3053 0.2544; neighbours 1 P at 1.62 Å, 1 Mo at 1.92 Å
O ×2 at 0.7375 0.6678 0.3045; neighbours 1 P at 1.66 Å, 2 Mo at 2.00–2.03 Å
O ×2 at 0.7843 0.6721 0.7826; neighbours 1 P at 1.49 Å, 1 Mo at 2.06 Å
O ×2 at 0.8236 0.7251 0.0128; neighbours 1 P at 1.60 Å, 2 Mo at 1.99–2.16 Å
O ×2 at 0.9404 0.0631 0.0955; neighbours 1 P at 1.52 Å, 1 Mo at 1.96 Å
O ×2 at 0.8338 0.7060 0.5284; neighbours 1 P at 1.51 Å, 1 Mo at 1.99 Å
O ×2 at 0.9593 0.0259 0.6140; neighbours 1 P at 1.45 Å
O ×2 at 0.9936 0.4167 0.1319; neighbours 1 P at 1.52 Å, 1 Mo at 2.00 Å
O ×2 at 0.9743 0.8788 0.3393; neighbours 1 P at 1.63 Å, 2 Mo at 2.04–2.27 Å
O ×2 at 0.5038 0.0952 0.3805; neighbours 1 P at 1.55 Å, 1 Mo at 1.99 Å
O ×2 at 0.4218 0.4293 0.8530; neighbours 1 P at 1.59 Å, 1 Mo at 1.86 Å
O ×2 at 0.5028 0.0895 0.8917; neighbours 1 P at 1.54 Å, 1 Mo at 1.95 Å
Volume 279.7 Å³ per formula unit, formation energy -2.075 eV/atom

Mo2P4O15
Space group P2_1 (No. 4), 42 atoms in the conventional cell
Cell: a = 8.110 Å, b = 8.366 Å, c = 9.577 Å, β = 110.94 °
Mo ×2 at 0.8110 0.5175 0.4899; neighbours 5 O at 1.65–2.04 Å
Mo ×2 at 0.4361 0.0177 0.0547; neighbours 5 O at 1.66–2.14 Å
P ×2 at 0.1509 0.6846 0.7169; neighbours 4 O at 1.50–1.59 Å
P ×2 at 0.3539 0.2155 0.7312; neighbours 4 O at 1.50–1.57 Å
P ×2 at 0.3264 0.2853 0.1083; neighbours 3 O at 1.52–1.63 Å, 1 P at 2.42 Å
P ×2 at 0.9210 0.8798 0.8302; neighbours 3 O at 1.63–1.68 Å, 1 P at 2.42 Å
O ×2 at 0.5711 0.9140 0.9374; neighbours 1 P at 1.52 Å, 1 Mo at 2.02 Å
O ×2 at 0.7341 0.1440 0.5945; neighbours 1 O at 1.21 Å
O ×2 at 0.7064 0.8364 0.7405; neighbours 2 P at 1.62–1.68 Å
O ×2 at 0.6763 0.1460 0.1626; neighbours 1 P at 1.50 Å, 1 Mo at 2.14 Å
O ×2 at 0.1165 0.3157 0.0191; neighbours 2 P at 1.63–1.67 Å
O ×2 at 0.6127 0.1326 0.4770; neighbours 1 O at 1.21 Å
O ×2 at 0.2575 0.9951 0.3684; neighbours 1 Mo at 1.65 Å
O ×2 at 0.4502 0.3722 0.7582; neighbours 1 P at 1.50 Å, 1 Mo at 2.09 Å
O ×2 at 0.3300 0.1580 0.8747; neighbours 1 P at 1.53 Å, 1 Mo at 2.01 Å
O ×2 at 0.8424 0.3376 0.3682; neighbours 1 P at 1.53 Å, 1 Mo at 1.97 Å
O ×2 at 0.7523 0.4246 0.9654; neighbours 1 Mo at 1.66 Å
O ×2 at 0.8308 0.7261 0.3991; neighbours 1 P at 1.57 Å, 1 Mo at 1.98 Å
O ×2 at 0.5722 0.5738 0.3318; neighbours 1 P at 1.54 Å, 1 Mo at 2.04 Å
O ×2 at 0.9886 0.2177 0.2042; neighbours 2 P at 1.59–1.63 Å
O ×2 at 0.0733 0.5458 0.6112; neighbours 1 P at 1.52 Å, 1 Mo at 2.04 Å
Volume 303.4 Å³ per formula unit, formation energy -1.785 eV/atom

MoP4O12
Space group C2/c (No. 15), 68 atoms in the conventional cell
Cell: a = 14.762 Å, b = 7.316 Å, c = 9.264 Å, β = 115.58 °
Mo ×4 at 0.0000 0.8277 0.2500; neighbours 6 O at 1.94–2.05 Å
P ×8 at 0.3334 0.0419 0.2870; neighbours 4 O at 1.45–1.61 Å
P ×8 at 0.1248 0.8499 0.6590; neighbours 4 O at 1.48–1.57 Å
O ×8 at 0.1532 0.3347 0.2527; neighbours 2 P at 1.56–1.59 Å
O ×8 at 0.2222 0.9211 0.6490; neighbours 2 P at 1.57–1.61 Å
O ×8 at 0.0976 0.9744 0.7634; neighbours 1 P at 1.50 Å, 1 Mo at 2.01 Å
O ×8 at 0.1012 0.6462 0.2734; neighbours 1 P at 1.52 Å, 1 Mo at 1.94 Å
O ×8 at 0.4532 0.6757 0.5073; neighbours 1 P at 1.48 Å, 1 Mo at 2.05 Å
O ×8 at 0.3417 0.0733 0.4467; neighbours 1 P at 1.45 Å
Volume 225.6 Å³ per formula unit, formation energy -2.256 eV/atom

Mo4P5O24
Space group Cc (No. 9), 132 atoms in the conventional cell
Cell: a = 17.314 Å, b = 8.301 Å, c = 14.874 Å, β = 119.37 °
Mo ×4 at 0.1587 0.6845 0.8151; neighbours 6 O at 1.66–2.15 Å
Mo ×4 at 0.8970 0.8055 0.0099; neighbours 6 O at 1.66–2.10 Å
Mo ×4 at 0.8424 0.3098 0.1846; neighbours 6 O at 1.66–2.18 Å
Mo ×4 at 0.0990 0.1955 0.9863; neighbours 6 O at 1.67–2.06 Å
P ×4 at 0.9855 0.1727 0.0993; neighbours 4 O at 1.49–1.57 Å
P ×4 at 0.2460 0.5112 0.5411; neighbours 4 O at 1.51–1.54 Å
P ×4 at 0.2530 0.0085 0.9598; neighbours 4 O at 1.50–1.54 Å
P ×4 at 0.0136 0.1766 0.3980; neighbours 4 O at 1.49–1.56 Å
P ×4 at 0.0001 0.3986 0.7493; neighbours 4 O at 1.49–1.56 Å
O ×4 at 0.6600 0.9053 0.0210; neighbours 1 P at 1.53 Å, 1 Mo at 1.97 Å
O ×4 at 0.0921 0.2537 0.3998; neighbours 1 P at 1.49 Å, 1 Mo at 2.15 Å
O ×4 at 0.2900 0.1363 0.7480; neighbours 1 Mo at 1.66 Å
O ×4 at 0.8199 0.1323 0.5740; neighbours 1 P at 1.51 Å, 1 Mo at 2.05 Å
O ×4 at 0.9749 0.6981 0.1545; neighbours 1 P at 1.49 Å, 1 Mo at 2.10 Å
O ×4 at 0.0105 0.7433 0.5223; neighbours 1 P at 1.57 Å, 1 Mo at 1.92 Å
O ×4 at 0.0224 0.3018 0.8443; neighbours 1 P at 1.50 Å, 1 Mo at 2.06 Å
O ×4 at 0.9325 0.8249 0.7866; neighbours 1 P at 1.56 Å, 1 Mo at 1.91 Å
O ×4 at 0.1676 0.8829 0.6016; neighbours 1 Mo at 1.67 Å
O ×4 at 0.0811 0.4958 0.2689; neighbours 1 P at 1.55 Å, 1 Mo at 1.90 Å
O ×4 at 0.9755 0.9951 0.0757; neighbours 1 P at 1.51 Å, 1 Mo at 1.99 Å
O ×4 at 0.2320 0.5725 0.9418; neighbours 1 P at 1.54 Å, 1 Mo at 1.92 Å
O ×4 at 0.0317 0.0047 0.9253; neighbours 1 P at 1.55 Å, 1 Mo at 1.91 Å
O ×4 at 0.1768 0.8708 0.4286; neighbours 1 P at 1.54 Å, 1 Mo at 2.00 Å
O ×4 at 0.8364 0.4130 0.4740; neighbours 1 P at 1.50 Å, 1 Mo at 2.03 Å
O ×4 at 0.9058 0.7481 0.5932; neighbours 1 P at 1.49 Å, 1 Mo at 2.18 Å
O ×4 at 0.8292 0.1147 0.3953; neighbours 1 Mo at 1.66 Å
O ×4 at 0.2251 0.8796 0.8753; neighbours 1 P at 1.54 Å, 1 Mo at 1.93 Å
O ×4 at 0.2668 0.0743 0.5594; neighbours 1 P at 1.54 Å, 1 Mo at 1.93 Å
O ×4 at 0.2690 0.3811 0.6236; neighbours 1 P at 1.53 Å, 1 Mo at 1.95 Å
O ×4 at 0.0677 0.1899 0.2079; neighbours 1 P at 1.55 Å, 1 Mo at 1.91 Å
O ×4 at 0.9881 0.2624 0.4698; neighbours 1 P at 1.52 Å, 1 Mo at 2.02 Å
O ×4 at 0.9238 0.4846 0.2322; neighbours 1 P at 1.56 Å, 1 Mo at 1.90 Å
O ×4 at 0.2150 0.6351 0.7552; neighbours 1 Mo at 1.66 Å
Volume 465.7 Å³ per formula unit, formation energy -2.195 eV/atom

Mo12PO40
Space group P1 (No. 1), 106 atoms in the conventional cell
Cell: a = 14.852 Å, b = 16.347 Å, c = 16.902 Å, α = 61.22 °, β = 89.29 °, γ = 65.54 °
Mo: neighbours 5 to 6 O at 1.66–2.53 Å
P: neighbours 4 O at 1.51–1.55 Å
O: neighbours 0 to 1 P at 1.51–1.55 Å, 1 to 3 Mo at 1.66–2.53 Å, 0 to 1 O at 1.48 Å
Volume 1591.5 Å³ per formula unit, formation energy -1.810 eV/atom

Mo2P2O11
Space group P1 (No. 1), 15 atoms in the conventional cell
Cell: a = 5.076 Å, b = 6.065 Å, c = 6.272 Å, α = 88.39 °, β = 84.80 °, γ = 87.87 °
Mo ×1 at 0.2016 0.2594 0.5079; neighbours 6 O at 1.68–2.22 Å
Mo ×1 at 0.7298 0.7065 0.9971; neighbours 5 O at 1.66–1.94 Å
P ×1 at 0.7430 0.8721 0.4983; neighbours 4 O at 1.49–1.59 Å
P ×1 at 0.4219 0.2114 0.0088; neighbours 4 O at 1.49–1.57 Å
O ×1 at 0.8885 0.3524 0.5748; neighbours 1 Mo at 1.69 Å
O ×1 at 0.0544 0.6874 0.9386; neighbours 1 Mo at 1.66 Å
O ×1 at 0.3535 0.4984 0.4559; neighbours 1 Mo at 1.68 Å
O ×1 at 0.5904 0.4221 0.0191; neighbours 1 P at 1.57 Å, 1 Mo at 1.89 Å
O ×1 at 0.5482 0.0549 0.4614; neighbours 1 P at 1.49 Å, 1 Mo at 2.12 Å
O ×1 at 0.6273 0.0176 0.0152; neighbours 1 P at 1.54 Å, 1 Mo at 1.94 Å
O ×1 at 0.2862 0.2120 0.8080; neighbours 1 P at 1.49 Å, 1 Mo at 1.98 Å
O ×1 at 0.2080 0.2044 0.1914; neighbours 1 P at 1.51 Å, 1 Mo at 2.02 Å
O ×1 at 0.7414 0.7180 0.2968; neighbours 1 P at 1.59 Å, 1 Mo at 1.89 Å
O ×1 at 0.6406 0.7369 0.7078; neighbours 1 P at 1.59 Å, 1 Mo at 1.91 Å
O ×1 at 0.0227 0.9298 0.5189; neighbours 1 P at 1.49 Å, 1 Mo at 2.22 Å
Volume 192.1 Å³ per formula unit, formation energy -2.101 eV/atom

MoPO7
Space group P-1 (No. 2), 18 atoms in the conventional cell
Cell: a = 6.361 Å, b = 6.528 Å, c = 7.516 Å, α = 66.58 °, β = 88.24 °, γ = 88.96 °
Mo ×2 at 0.2547 0.8307 0.2947; neighbours 6 O at 1.68–2.50 Å
P ×2 at 0.7613 0.9242 0.3986; neighbours 4 O at 1.49–1.71 Å
O ×2 at 0.2724 0.9765 0.0542; neighbours 1 Mo at 1.68 Å
O ×2 at 0.2721 0.5609 0.3266; neighbours 1 Mo at 1.68 Å
O ×2 at 0.9397 0.8228 0.3252; neighbours 1 P at 1.50 Å, 1 Mo at 2.01 Å
O ×2 at 0.4467 0.1512 0.6392; neighbours 1 P at 1.49 Å, 1 Mo at 2.00 Å
O ×2 at 0.2146 0.0816 0.4022; neighbours 1 P at 1.50 Å, 1 Mo at 2.10 Å
O ×2 at 0.2316 0.6646 0.6568; neighbours 1 O at 1.32 Å, 1 Mo at 2.50 Å
O ×2 at 0.7684 0.2012 0.2496; neighbours 1 O at 1.32 Å, 1 P at 1.71 Å
Volume 143.1 Å³ per formula unit, formation energy -1.619 eV/atom

Mo8P6O49
Space group P-1 (No. 2), 63 atoms in the conventional cell
Cell: a = 8.564 Å, b = 9.395 Å, c = 12.619 Å, α = 92.83 °, β = 96.36 °, γ = 109.82 °
Mo ×2 at 0.7202 0.6276 0.1703; neighbours 6 O at 1.66–2.19 Å
Mo ×2 at 0.3761 0.1826 0.2955; neighbours 5 O at 1.66–2.04 Å
Mo ×2 at 0.6802 0.2156 0.5410; neighbours 5 O at 1.67–2.14 Å
Mo ×2 at 0.7899 0.3314 0.9832; neighbours 5 O at 1.68–2.10 Å
P ×2 at 0.7767 0.3808 0.3313; neighbours 4 O at 1.45–1.61 Å
P ×2 at 0.4320 0.2874 0.0590; neighbours 4 O at 1.51–1.55 Å
P ×2 at 0.1307 0.8159 0.2435; neighbours 4 O at 1.52–1.55 Å
O ×2 at 0.6154 0.7292 0.2194; neighbours 1 Mo at 1.66 Å
O ×2 at 0.7575 0.5358 0.2930; neighbours 1 P at 1.61 Å, 1 Mo at 1.86 Å
O ×2 at 0.5200 0.4463 0.1199; neighbours 1 P at 1.54 Å, 1 Mo at 1.98 Å
O ×2 at 0.9465 0.7695 0.1920; neighbours 1 P at 1.54 Å, 1 Mo at 1.92 Å
O ×2 at 0.8204 0.4782 0.0831; neighbours 2 Mo at 1.75–2.19 Å
O ×2 at 0.6103 0.2649 0.2684; neighbours 1 P at 1.57 Å, 1 Mo at 1.97 Å
O ×2 at 0.3009 0.3223 0.3102; neighbours 1 Mo at 1.66 Å
O ×2 at 0.4632 0.1793 0.4264; neighbours 2 Mo at 1.74–2.14 Å
O ×2 at 0.3468 0.1707 0.1320; neighbours 1 P at 1.51 Å, 1 Mo at 2.04 Å
O ×2 at 0.7253 0.0350 0.1569; neighbours 1 O at 1.21 Å
O ×2 at 0.7137 0.0645 0.4867; neighbours 1 Mo at 1.67 Å
O ×2 at 0.5364 0.1546 0.6258; neighbours 1 Mo at 1.69 Å
O ×2 at 0.7524 0.3882 0.4520; neighbours 1 P at 1.56 Å, 1 Mo at 1.98 Å
O ×2 at 0.9386 0.2600 0.0250; neighbours 1 Mo at 1.68 Å
O ×2 at 0.5557 0.2321 0.0033; neighbours 1 P at 1.55 Å, 1 Mo at 1.96 Å
O ×2 at 0.8406 0.4727 0.8822; neighbours 1 Mo at 1.86 Å
O ×2 at 0.2448 0.7909 0.1666; neighbours 1 P at 1.52 Å, 1 Mo at 2.10 Å
O ×2 at 0.1922 0.9878 0.2798; neighbours 1 P at 1.55 Å, 1 Mo at 1.95 Å
O ×2 at 0.1291 0.7253 0.3417; neighbours 1 P at 1.54 Å, 1 Mo at 1.98 Å
O ×2 at 0.9295 0.3602 0.3066; neighbours 1 P at 1.45 Å
O ×2 at 0.2998 0.3036 0.9732; neighbours 1 P at 1.53 Å, 1 Mo at 1.96 Å
O ×2 at 0.1129 0.2112 0.4947; neighbours 1 O at 1.21 Å
O ×2 at 0.8455 0.0437 0.2201; neighbours 1 O at 1.21 Å
O ×2 at 0.1223 0.1464 0.5743; neighbours 1 O at 1.21 Å
O ×1 at 0.0000 0.0000 0.0000
Volume 945.2 Å³ per formula unit, formation energy -1.626 eV/atom